# Mixtures of solids and their lowest-energy products at 0 K (calculated)

33 CoS + 11 Cr2S3 ⟶ 2 Co2S3 + 2 Co9S8 + 11 CoCr2S4   -750 ± 90 kJ/mol
KCl + Sm: no products of lower energy found
SiF4 + 2 Eu ⟶ Si + 2 EuF2   -756 ± 13 kJ/mol
Ge3N4 + DyN: no products of lower energy found

ZnF2 + SmF3: no products of lower energy found
PmN + SmN: no products of lower energy found
RuO2 + SrO = SrRuO3   -0.54 ± 0.08 eV
H2S + EuS: no products of lower energy found
SiI4 + MnI2: no products of lower energy found
GaBr3 + La = Ga + LaBr3   -5.30 ± 0.1 eV

NbCl5 + AsCl5: no products of lower energy found
6 NbBr5 + 7 Co ⟶ 7 CoBr2 + 2 Nb3Br8   -5.28 ± 0.8 eV
Nd2O3 + In2O3 ⟶ 2 NdInO3   -0.19 ± 0.17 eV
TiSe2 + 2 Sr ⟶ Ti + 2 SrSe   -5.84 ± 0.19 eV
2 EuF3 + V ⟶ 2 EuF2 + VF2   -0.47 ± 0.18 eV
GaN + Ta3N5: no products of lower energy found

3 FeCl2 + 2 La = 3 Fe + 2 LaCl3   -11.56 ± 0.2 eV
SnI4 + 2 Sr = Sn + 2 SrI2   -9.65 ± 0.14 eV
BCl3 + RhCl3: no products of lower energy found
3 PdF2 + 2 Sm = 3 Pd + 2 SmF3   -23.88 ± 0.2 eV
3 GeO2 + 4 V = 3 Ge + 2 V2O3   -7.55 ± 0.3 eV
3 SnI2 + 2 Er = 3 Sn + 2 ErI3   -7.38 ± 0.2 eV

Er2S3 + Tc: no products of lower energy found

GaF3 + BF3: no products of lower energy found

SbCl3 + AsCl5 -> AsCl3 + SbCl5   -15 ± 1.7 kcal/mol
HgO + H2O: no products of lower energy found
SrCl2 + LuCl3: no products of lower energy found
Y2Se3 + Al2Se3: no products of lower energy found
3 TaBr5 + 4 Sn -> 4 SnBr2 + Ta3Br7   -49 ± 10 kcal/mol
PrN + NdN: no products of lower energy found